Polymorphs of Li2CoP4O12 (calculated, ±3 kcal/mol)

a) P-1, 223.7 Å³ per formula unit, relative energy 13.8 kcal/mol
   Li: 5 O at 1.93–2.19 Å
   Co: 4 O at 1.97 Å
   P: 4 O at 1.46–1.60 Å
   O: 1 to 2 P at 1.46–1.60 Å, 0 to 1 Co at 1.97 Å, 0 to 2 Li at 1.93–2.19 Å
b) Pnma, 212.1 Å³ per formula unit, relative energy 0.0 kcal/mol
   Li: 4 O at 1.97–2.11 Å
   Co: 6 O at 2.01–2.16 Å
   P: 4 O at 1.47–1.59 Å
   O: 1 to 2 P at 1.47–1.59 Å, 0 to 2 Li at 1.97–2.11 Å, 0 to 1 Co at 2.01–2.16 Å
c) P2_1/c, 229.9 Å³ per formula unit, relative energy 18.7 kcal/mol
   Li: 4 O at 1.83–2.21 Å
   Co: 6 O at 2.08–2.14 Å
   P: 4 O at 1.47–1.60 Å
   O: 1 to 2 P at 1.47–1.60 Å, 0 to 1 Li at 1.83–2.21 Å, 0 to 1 Co at 2.08–2.14 Å
d) C2/c, 236.5 Å³ per formula unit, relative energy 6.5 kcal/mol
   Li: 4 O at 1.92–2.42 Å
   Co: 6 O at 2.06–2.11 Å
   P: 4 O at 1.48–1.59 Å
   O: 1 to 2 P at 1.48–1.59 Å, 0 to 1 Co at 2.06–2.11 Å, 0 to 2 Li at 1.92–2.42 Å

* * *

Crystal structures (±0.03 eV/atom)

### LiCo2P2O8
Space group C2 (No. 5), 26 atoms in the conventional cell
Cell: a = 6.642 Å, b = 7.583 Å, c = 6.734 Å, β = 90.52 °
Li ×2 at 0.0000 0.4901 0.5000; neighbours 4 O at 2.00–2.08 Å
Co ×2 at 0.0000 0.0089 0.5000; neighbours 4 O at 1.83–1.86 Å
Co ×2 at 0.0000 0.4972 0.0000; neighbours 4 O at 1.95–1.99 Å
P ×4 at 0.2485 0.7497 0.7510; neighbours 4 O at 1.50–1.57 Å
O ×4 at 0.9274 0.6194 0.2512; neighbours 1 P at 1.53 Å, 1 Co at 1.99 Å, 1 Li at 2.00 Å
O ×4 at 0.0494 0.1548 0.2897; neighbours 1 P at 1.55 Å, 1 Co at 1.83 Å
O ×4 at 0.2750 0.3758 0.4324; neighbours 1 P at 1.57 Å, 1 Co at 1.86 Å, 1 Li at 2.08 Å
O ×4 at 0.7645 0.3522 0.9414; neighbours 1 P at 1.50 Å, 1 Co at 1.95 Å
Volume 169.6 Å³ per formula unit, formation energy -2.086 eV/atom

### LiCoP4O12
Space group Cc (No. 9), 72 atoms in the conventional cell
Cell: a = 9.219 Å, b = 13.757 Å, c = 7.412 Å, β = 102.52 °
Li ×4 at 0.6812 0.1461 0.2127; neighbours 5 O at 1.86–2.42 Å
Co ×4 at 0.5078 0.6332 0.2688; neighbours 6 O at 1.94–2.04 Å
P ×4 at 0.5940 0.1701 0.5982; neighbours 4 O at 1.46–1.60 Å
P ×4 at 0.4107 0.1623 0.8515; neighbours 4 O at 1.46–1.60 Å
P ×4 at 0.8588 0.0739 0.8504; neighbours 4 O at 1.49–1.59 Å
P ×4 at 0.1223 0.9213 0.1895; neighbours 4 O at 1.49–1.58 Å
O ×4 at 0.3686 0.2689 0.8307; neighbours 1 P at 1.52 Å, 1 Co at 1.98 Å, 1 Li at 2.11 Å
O ×4 at 0.5249 0.1315 0.0093; neighbours 1 P at 1.46 Å, 1 Li at 1.86 Å
O ×4 at 0.1131 0.0292 0.1735; neighbours 1 P at 1.49 Å, 1 Co at 1.95 Å
O ×4 at 0.6297 0.7320 0.1890; neighbours 1 P at 1.51 Å, 1 Co at 1.94 Å
O ×4 at 0.8537 0.8734 0.5249; neighbours 1 P at 1.49 Å, 1 Co at 2.04 Å, 1 Li at 2.34 Å
O ×4 at 0.6303 0.6345 0.5195; neighbours 1 P at 1.49 Å, 1 Co at 1.95 Å
O ×4 at 0.4511 0.1290 0.6615; neighbours 2 P at 1.59 Å
O ×4 at 0.2615 0.1040 0.8460; neighbours 2 P at 1.57 Å
O ×4 at 0.5760 0.8399 0.8991; neighbours 1 P at 1.46 Å, 1 Li at 1.86 Å
O ×4 at 0.8737 0.0344 0.3587; neighbours 1 P at 1.50 Å, 1 Co at 2.04 Å, 1 Li at 2.42 Å
O ×4 at 0.4903 0.6202 0.7713; neighbours 2 P at 1.58 Å
O ×4 at 0.7182 0.9050 0.1970; neighbours 2 P at 1.55–1.60 Å
Volume 229.4 Å³ per formula unit, formation energy -2.266 eV/atom

### Li2CoP2O7
Space group P2_1/c (No. 14), 48 atoms in the conventional cell
Cell: a = 8.076 Å, b = 4.989 Å, c = 14.064 Å, β = 113.46 °
Li ×4 at 0.0137 0.1856 0.1816; neighbours 4 O at 1.84–1.98 Å
Li ×4 at 0.5786 0.6726 0.3293; neighbours 5 O at 2.00–2.26 Å
Co ×4 at 0.2739 0.3039 0.3806; neighbours 5 O at 1.97–2.21 Å
P ×4 at 0.1914 0.6971 0.1902; neighbours 4 O at 1.50–1.60 Å
P ×4 at 0.3049 0.6871 0.0221; neighbours 4 O at 1.51–1.61 Å
O ×4 at 0.9879 0.2900 0.3083; neighbours 1 P at 1.53 Å, 2 Li at 1.95–1.98 Å, 1 Co at 2.12 Å
O ×4 at 0.2210 0.6859 0.4158; neighbours 1 P at 1.51 Å, 1 Li at 1.84 Å, 1 Co at 2.06 Å
O ×4 at 0.1562 0.7290 0.0703; neighbours 2 P at 1.60 Å
O ×4 at 0.2244 0.4007 0.2182; neighbours 1 P at 1.53 Å, 2 Li at 1.90–2.26 Å, 1 Co at 2.21 Å
O ×4 at 0.3483 0.8713 0.2529; neighbours 1 P at 1.50 Å, 2 Li at 2.00–2.12 Å
O ×4 at 0.3281 0.3867 0.0171; neighbours 1 P at 1.52 Å, 1 Co at 2.03 Å, 1 Li at 2.25 Å
O ×4 at 0.5308 0.3381 0.4060; neighbours 1 P at 1.51 Å, 1 Co at 1.97 Å, 1 Li at 2.10 Å
Volume 130.0 Å³ per formula unit, formation energy -2.399 eV/atom

* * *

Polymorphs of Li4Co2P3O12 (±14 kJ/mol)

1) P-1, 224.1 Å³ per formula unit, relative energy 0.0 kJ/mol
   Li: 4 O at 1.89–2.30 Å
   Co: 6 O at 1.83–2.14 Å
   P: 4 O at 1.51–1.55 Å
   O: 1 P at 1.51–1.55 Å, 0 to 2 Li at 1.89–2.30 Å, 1 Co at 1.83–2.14 Å

2) P2_1/c, 224.3 Å³ per formula unit, relative energy 9.3 kJ/mol
   Li: 4 to 5 O at 1.85–2.24 Å
   Co: 6 O at 1.83–2.42 Å
   P: 4 O at 1.49–1.57 Å
   O: 1 P at 1.49–1.57 Å, 0 to 3 Li at 1.85–2.24 Å, 1 Co at 1.83–2.42 Å

* * *

Polymorphs of Co2P2O7 (±7 kJ/mol)

a) P2_1/c, 116.1 Å³ per formula unit, relative energy 0.0 kJ/mol
   Co: 6 O at 2.04–2.25 Å
   P: 4 O at 1.52–1.56 Å
   O: 1 to 2 P at 1.52–1.56 Å, 0 to 2 Co at 2.04–2.25 Å

b) C2/m, 117.1 Å³ per formula unit, relative energy 6.3 kJ/mol
   Co: 6 O at 2.06–2.23 Å
   P: 4 O at 1.52–1.56 Å
   O: 1 to 2 P at 1.52–1.56 Å, 0 to 2 Co at 2.06–2.23 Å

c) P2_1/c, 119.6 Å³ per formula unit, relative energy 1.3 kJ/mol
   Co: 5 to 6 O at 1.96–2.15 Å
   P: 4 O at 1.49–1.60 Å
   O: 1 to 2 P at 1.49–1.60 Å, 0 to 2 Co at 1.96–2.15 Å

* * *

Polymorphs of MgCo6P4 (±1.7 kcal/mol)

1) P-6m2, 124.9 Å³ per formula unit, energy above the lowest 0.0 kcal/mol
   Mg: 6 P at 2.69 Å, 12 Co at 2.82–3.30 Å, 2 Mg at 3.35 Å
   Co: 4 P at 2.19–2.27 Å, 8 Co at 2.63–3.35 Å, 2 Mg at 2.82 Å
   Co: 5 P at 2.29–2.31 Å, 8 Co at 2.59–3.35 Å, 2 Mg at 3.30 Å
   P: 6 Co at 2.19–2.31 Å, 2 Mg at 2.69 Å
   P: 9 Co at 2.27–2.29 Å

2) Amm2, 136.6 Å³ per formula unit, energy above the lowest 89.9 kcal/mol
   Mg: 7 Co at 2.36–2.98 Å, 2 P at 2.45 Å
   Co: 4 P at 2.20–2.37 Å, 6 Co at 2.65–2.82 Å, 2 Mg at 2.93 Å
   Co: 5 P at 2.15–2.39 Å, 6 Co at 2.43–2.65 Å
   Co: 3 P at 2.14 Å, 1 Mg at 2.36 Å, 6 Co at 2.43–3.26 Å
   Co: 5 P at 2.22–2.38 Å, 6 Co at 2.59–2.76 Å, 1 Mg at 2.98 Å
   P: 6 Co at 2.14–2.38 Å, 1 P at 2.52 Å
   P: 3 Co at 2.15–2.37 Å, 2 Mg at 2.45 Å, 2 P at 2.52 Å
   P: 9 Co at 2.15–2.39 Å

* * *

Polymorphs of MgCo4P8O28 (±7 meV/atom)

a) P1, 450.5 Å³ per formula unit, relative energy 0 meV/atom; a = 6.652 Å, b = 7.794 Å, c = 9.175 Å, α = 89.7 °, β = 71.3 °, γ = 88.7 °
   Mg: 5 O at 2.05–2.19 Å
   Co: 6 O at 1.79–2.16 Å
   P: 4 O at 1.50–1.63 Å
   O: 1 to 2 P at 1.50–1.63 Å, 0 to 1 Co at 1.79–2.16 Å, 0 to 1 Mg at 2.05–2.19 Å
b) P1, 497.9 Å³ per formula unit, relative energy 52 meV/atom; a = 6.962 Å, b = 7.952 Å, c = 9.461 Å, α = 92.6 °, β = 107.8 °, γ = 91.0 °
   Mg: 5 O at 1.97–2.38 Å
   Co: 4 to 6 O at 1.81–2.39 Å
   P: 4 O at 1.49–1.65 Å
   O: 1 to 2 P at 1.49–1.65 Å, 0 to 1 Co at 1.81–2.39 Å, 0 to 1 Mg at 1.97–2.38 Å
c) P1, 460.8 Å³ per formula unit, relative energy 10 meV/atom; a = 6.779 Å, b = 7.824 Å, c = 9.179 Å, α = 89.1 °, β = 71.2 °, γ = 88.5 °
   Mg: 5 O at 1.98–2.21 Å
   Co: 6 O at 1.76–2.16 Å
   P: 4 O at 1.49–1.62 Å
   O: 1 to 2 P at 1.49–1.62 Å, 0 to 1 Co at 1.76–2.16 Å, 0 to 1 Mg at 1.98–2.21 Å

* * *

Polymorphs of LiCo2P2O8 (±2 kcal/mol)

A) Pc, 166.6 Å³ per formula unit, energy above the lowest 0.0 kcal/mol; a = 8.311 Å, b = 5.038 Å, c = 16.239 Å, β = 101.4 °
   Li: 4 O at 1.90–2.05 Å
   Co: 4 O at 1.79–2.01 Å
   P: 4 O at 1.51–1.57 Å
   O: 1 P at 1.51–1.57 Å, 1 Co at 1.79–2.01 Å, 0 to 1 Li at 1.90–2.05 Å

B) C2, 169.6 Å³ per formula unit, energy above the lowest 5.0 kcal/mol; a = 6.642 Å, b = 7.583 Å, c = 6.734 Å, β = 90.5 °
   Li: 4 O at 2.00–2.08 Å
   Co: 4 O at 1.83–1.99 Å
   P: 4 O at 1.50–1.57 Å
   O: 1 P at 1.50–1.57 Å, 1 Co at 1.83–1.99 Å, 0 to 1 Li at 2.00–2.08 Å

C) Pc, 169.3 Å³ per formula unit, energy above the lowest 5.1 kcal/mol; a = 8.316 Å, b = 5.064 Å, c = 9.929 Å, β = 125.9 °
   Li: 4 O at 1.98–2.04 Å
   Co: 4 O at 1.81–2.00 Å
   P: 4 O at 1.50–1.57 Å
   O: 1 P at 1.50–1.57 Å, 1 Co at 1.81–2.00 Å, 0 to 1 Li at 1.98–2.04 Å

* * *

Polymorphs of LiCo2P3O12 (±3 kcal/mol)

1) P2_1, 193.8 Å³ per formula unit, energy above the lowest 11.7 kcal/mol; a = 8.087 Å, b = 8.496 Å, c = 11.285 Å, β = 90.1 °
   Li: 4 O at 1.88–2.04 Å
   Co: 6 O at 1.79–2.18 Å
   P: 4 O at 1.50–1.62 Å
   O: 1 P at 1.50–1.62 Å, 1 Co at 1.79–2.18 Å, 0 to 1 Li at 1.88–2.04 Å

2) P-1, 218.6 Å³ per formula unit, energy above the lowest 22.2 kcal/mol; a = 8.226 Å, b = 8.236 Å, c = 8.727 Å, α = 92.1 °, β = 117.4 °, γ = 118.3 °
   Li: 4 O at 1.91–1.99 Å
   Co: 6 O at 1.84–2.14 Å
   P: 4 O at 1.50–1.55 Å
   O: 1 P at 1.50–1.55 Å, 0 to 1 Li at 1.91–1.99 Å, 1 Co at 1.84–2.14 Å

3) P-1, 266.3 Å³ per formula unit, energy above the lowest 123.5 kcal/mol; a = 7.916 Å, b = 9.097 Å, c = 9.298 Å, α = 93.8 °, β = 113.7 °, γ = 115.1 °
   Li: 4 O at 1.84–2.07 Å
   Co: 4 to 5 O at 1.83–2.10 Å, 0 to 1 P at 2.24 Å
   P: 3 to 4 O at 1.47–1.71 Å, 0 to 1 Co at 2.24 Å
   O: 0 to 1 O at 1.33–1.56 Å, 0 to 2 Co at 1.83–2.10 Å, 0 to 1 P at 1.47–1.71 Å, 0 to 1 Li at 1.84–2.07 Å

4) P2_1/c, 207.4 Å³ per formula unit, energy above the lowest 16.0 kcal/mol; a = 8.233 Å, b = 8.510 Å, c = 14.329 Å, β = 124.3 °
   Li: 5 O at 1.94–2.16 Å
   Co: 6 O at 1.79–2.27 Å
   P: 4 O at 1.50–1.59 Å
   O: 1 P at 1.50–1.59 Å, 1 Co at 1.79–2.27 Å, 0 to 1 Li at 1.94–2.16 Å

5) P-1, 190.2 Å³ per formula unit, energy above the lowest 0.0 kcal/mol; a = 7.999 Å, b = 8.043 Å, c = 8.181 Å, α = 60.9 °, β = 61.6 °, γ = 60.4 °
   Li: 4 to 6 O at 2.10–2.32 Å
   Co: 6 O at 1.79–1.91 Å
   P: 4 O at 1.49–1.55 Å
   O: 1 P at 1.49–1.55 Å, 1 Co at 1.79–1.91 Å, 0 to 1 Li at 2.10–2.32 Å

6) P2_1, 201.0 Å³ per formula unit, energy above the lowest 17.7 kcal/mol; a = 8.226 Å, b = 8.572 Å, c = 11.403 Å, β = 90.2 °
   Li: 4 O at 1.89–2.04 Å
   Co: 6 O at 1.78–2.12 Å
   P: 4 O at 1.49–1.62 Å
   O: 1 P at 1.49–1.62 Å, 1 Co at 1.78–2.12 Å, 0 to 1 Li at 1.89–2.04 Å

* * *

Polymorphs of LiCoP3O9 (±2 kcal/mol)

a) P-1, 152.0 Å³ per formula unit, energy above the lowest 8.9 kcal/mol; a = 6.416 Å, b = 6.765 Å, c = 7.194 Å, α = 102.9 °, β = 92.6 °, γ = 90.8 °
   Li: 6 O at 1.89–2.42 Å
   Co: 6 O at 1.97–2.22 Å
   P: 4 O at 1.46–1.61 Å
   O: 1 to 2 P at 1.46–1.61 Å, 0 to 2 Co at 1.97–2.22 Å, 0 to 2 Li at 1.89–2.42 Å

b) P2_12_12_1, 151.9 Å³ per formula unit, energy above the lowest 0.0 kcal/mol; a = 8.320 Å, b = 8.501 Å, c = 8.591 Å
   Li: 6 O at 2.02–2.34 Å
   Co: 6 O at 2.06–2.10 Å
   P: 4 O at 1.48–1.60 Å
   O: 1 to 2 P at 1.48–1.60 Å, 0 to 1 Li at 2.02–2.34 Å, 0 to 1 Co at 2.06–2.10 Å

c) Pbcm, 194.1 Å³ per formula unit, energy above the lowest 18.9 kcal/mol; a = 5.039 Å, b = 11.884 Å, c = 12.966 Å
   Li: 5 O at 1.95–2.41 Å
   Co: 6 O at 2.03–2.16 Å
   P: 4 O at 1.48–1.60 Å
   O: 1 to 2 P at 1.48–1.60 Å, 0 to 1 Co at 2.03–2.16 Å, 0 to 1 Li at 1.95–2.41 Å

* * *

ECo3P2, E = Dy, Ho, Er and Tm, space group Pmmn (No. 59) (±0.05 eV/atom)

compound  a (Å)  b (Å)   c (Å)   volume per formula unit (Å³)  E–P distance (Å)  formation energy from the elements (eV/atom)
DyCo3P2   3.678  10.493  12.161  78.2                          2.79              −0.969
HoCo3P2   3.668  10.484  12.140  77.8                          2.79              −0.972
ErCo3P2   3.659  10.471  12.117  77.4                          2.78              −0.975
TmCo3P2   3.650  10.465  12.095  77.0                          2.77              −0.971